## Crystal structures (calculated, ±0.05 eV/atom)

### Mg6NbH16
Space group I422 (No. 97), 46 atoms in the conventional cell
Cell: a = 6.785 Å, c = 9.500 Å
Mg ×8 at 0.2557 0.2443 0.2500; neighbours 6 H at 1.89–2.04 Å
Mg ×4 at 0.5000 0.0000 0.0000; neighbours 8 H at 1.98–2.16 Å
Nb ×2 at 0.0000 0.0000 0.0000; neighbours 8 H at 1.81 Å
H ×16 at 0.2202 0.0777 0.0929; neighbours 1 Nb at 1.81 Å, 2 Mg at 1.89–2.16 Å
H ×16 at 0.2043 0.5176 0.8512; neighbours 3 Mg at 1.91–2.04 Å
Volume 218.6 Å³ per formula unit, formation energy -0.190 eV/atom

---

### ScAuZn2
Space group Fm-3m (No. 225), 16 atoms in the conventional cell
Cell: a = 6.341 Å
Sc ×4 at 0.5000 0.5000 0.0000; neighbours 8 Zn at 2.75 Å, 6 Au at 3.17 Å
Zn ×8 at 0.7500 0.7500 0.2500; neighbours 4 Au at 2.75 Å, 4 Sc at 2.75 Å
Au ×4 at 0.0000 0.0000 0.5000; neighbours 8 Zn at 2.75 Å, 6 Sc at 3.17 Å
Volume 63.7 Å³ per formula unit, formation energy -0.460 eV/atom

---

### CuH2C2O4
Space group P2_1/c (No. 14), 18 atoms in the conventional cell
Cell: a = 3.525 Å, b = 7.910 Å, c = 7.405 Å, β = 111.17 °
Cu ×2 at 0.0000 0.5000 0.0000; neighbours 4 O at 1.95 Å
H ×4 at 0.3335 0.1719 0.1768; neighbours 1 C at 1.09 Å
C ×4 at 0.5720 0.2648 0.2412; neighbours 1 H at 1.09 Å, 2 O at 1.26 Å
O ×4 at 0.5237 0.4140 0.1751; neighbours 1 C at 1.27 Å, 1 Cu at 1.95 Å
O ×4 at 0.1085 0.7212 0.1236; neighbours 1 C at 1.26 Å, 1 Cu at 1.95 Å
Volume 96.3 Å³ per formula unit, formation energy -0.941 eV/atom

---

### Ca2MnO4
Space group I4_1/acd (No. 142), 56 atoms in the conventional cell, origin choice 2
Cell: a = 5.154 Å, c = 24.155 Å
Ca ×16 at 0.0000 0.2500 0.0506; neighbours 9 O at 2.30–2.82 Å
Mn ×8 at 0.0000 0.2500 0.3750; neighbours 6 O at 1.85–1.94 Å
O ×16 at 0.5000 0.7500 0.4554; neighbours 1 Mn at 1.94 Å, 5 Ca at 2.30–2.58 Å
O ×16 at 0.7025 0.9525 0.1250; neighbours 2 Mn at 1.85 Å, 4 Ca at 2.33–2.82 Å
Volume 80.2 Å³ per formula unit, formation energy -2.780 eV/atom

---

### BaSrSmSeO6
Space group P2 (No. 3), 40 atoms in the conventional cell
Cell: a = 8.316 Å, b = 8.369 Å, c = 8.346 Å, β = 90.85 °
Ba ×1 at 0.0000 0.9852 0.0000; neighbours 12 O at 2.78–3.26 Å
Ba ×1 at 0.5000 0.5094 0.5000; neighbours 12 O at 2.56–3.18 Å
Ba ×1 at 0.0000 0.5349 0.5000; neighbours 12 O at 2.69–3.36 Å
Ba ×1 at 0.5000 0.9965 0.5000; neighbours 12 O at 2.58–3.58 Å
Sr ×1 at 0.5000 0.4753 0.0000; neighbours 12 O at 2.51–3.25 Å
Sr ×1 at 0.0000 0.9844 0.5000; neighbours 10 O at 2.41–3.25 Å
Sr ×1 at 0.5000 0.0362 0.0000; neighbours 10 O at 2.50–3.12 Å
Sr ×1 at 0.0000 0.4812 0.0000; neighbours 10 O at 2.56–2.90 Å
Sm ×2 at 0.7544 0.2456 0.7420; neighbours 6 O at 2.08–2.39 Å
Sm ×2 at 0.7399 0.7547 0.2418; neighbours 6 O at 2.12–2.41 Å
Se ×2 at 0.2613 0.7295 0.2247; neighbours 3 O at 1.76–1.81 Å
Se ×2 at 0.2500 0.2549 0.7561; neighbours 6 O at 1.79–1.83 Å
O ×2 at 0.7383 0.2743 0.0253; neighbours 1 Se at 1.83 Å, 1 Sm at 2.38 Å, 3 Sr at 2.61–2.82 Å, 1 Ba at 3.26 Å
O ×2 at 0.8047 0.7163 0.9758; neighbours 1 Se at 1.76 Å, 1 Sm at 2.32 Å, 2 Sr at 2.56–3.25 Å, 1 Ba at 2.78 Å
O ×2 at 0.0326 0.2365 0.7675; neighbours 1 Se at 1.82 Å, 1 Sm at 2.32 Å, 2 Sr at 2.84–3.08 Å, 2 Ba at 2.88–3.36 Å
O ×2 at 0.0105 0.7829 0.7054; neighbours 1 Sm at 2.13 Å, 1 Sr at 2.41 Å, 2 Ba at 2.69–2.99 Å
O ×2 at 0.7126 0.0064 0.7930; neighbours 1 Sm at 2.08 Å, 1 Sr at 2.50 Å, 2 Ba at 2.93–3.00 Å
O ×2 at 0.7252 0.0403 0.2241; neighbours 1 Se at 1.81 Å, 1 Sm at 2.40 Å, 2 Sr at 2.63–3.25 Å, 2 Ba at 3.01 Å
O ×2 at 0.7622 0.2354 0.4612; neighbours 1 Se at 1.82 Å, 1 Sm at 2.35 Å, 1 Sr at 2.90 Å, 3 Ba at 2.98–3.21 Å
O ×2 at 0.6876 0.7515 0.4893; neighbours 1 Sm at 2.12 Å, 3 Ba at 2.56–3.17 Å, 1 Sr at 3.25 Å
O ×2 at 0.4692 0.2741 0.7503; neighbours 1 Se at 1.83 Å, 1 Sm at 2.39 Å, 2 Sr at 2.69–2.89 Å, 2 Ba at 2.89–3.14 Å
O ×2 at 0.5317 0.7122 0.8192; neighbours 1 Se at 1.77 Å, 1 Sm at 2.33 Å, 2 Sr at 2.51–3.12 Å, 2 Ba at 3.17–3.58 Å
O ×2 at 0.7657 0.5171 0.7481; neighbours 1 Se at 1.81 Å, 1 Sm at 2.27 Å, 2 Sr at 2.86–3.09 Å, 2 Ba at 2.87–3.01 Å
O ×2 at 0.7683 0.4680 0.2554; neighbours 1 Se at 1.79 Å, 1 Sm at 2.41 Å, 2 Ba at 2.84–3.07 Å, 2 Sr at 2.90–3.06 Å
Volume 145.2 Å³ per formula unit, formation energy -2.529 eV/atom

---

### Ir3Nb17Se40
Space group C2/m (No. 12), 120 atoms in the conventional cell
Cell: a = 38.304 Å, b = 3.491 Å, c = 24.779 Å, β = 129.13 °
Nb ×4 at 0.4101 0.5000 0.9082; neighbours 6 Se at 2.49–2.70 Å
Nb ×2 at 0.0000 0.5000 0.0000; neighbours 6 Se at 2.63–2.67 Å
Nb ×4 at 0.2046 0.5000 0.4551; neighbours 6 Se at 2.55–2.67 Å
Nb ×4 at 0.7898 0.5000 0.2890; neighbours 6 Se at 2.45–2.75 Å
Nb ×4 at 0.8930 0.0000 0.6425; neighbours 6 Se at 2.51–2.68 Å
Nb ×4 at 0.9113 0.0000 0.4110; neighbours 6 Se at 2.47–2.70 Å
Nb ×4 at 0.0060 0.5000 0.7582; neighbours 6 Se at 2.52–2.69 Å
Nb ×4 at 0.1002 0.0000 0.8508; neighbours 6 Se at 2.60–2.62 Å
Nb ×4 at 0.1942 0.5000 0.9443; neighbours 6 Se at 2.53–2.67 Å
Ir ×4 at 0.7093 0.0000 0.2055; neighbours 6 Se at 2.49–2.53 Å
Ir ×2 at 0.0000 0.5000 0.5000; neighbours 6 Se at 2.54–2.56 Å
Se ×4 at 0.1682 0.0000 0.4869; neighbours 3 Nb at 2.51–2.64 Å
Se ×4 at 0.3299 0.5000 0.7785; neighbours 2 Ir at 2.49 Å, 1 Nb at 2.70 Å
Se ×4 at 0.2674 0.5000 0.5867; neighbours 3 Nb at 2.55–2.58 Å
Se ×4 at 0.9339 0.5000 0.8625; neighbours 3 Nb at 2.54–2.67 Å
Se ×4 at 0.8638 0.5000 0.6815; neighbours 3 Nb at 2.57–2.67 Å
Se ×4 at 0.0325 0.0000 0.9626; neighbours 3 Nb at 2.49–2.63 Å
Se ×4 at 0.9649 0.0000 0.7780; neighbours 3 Nb at 2.60–2.68 Å
Se ×4 at 0.6371 0.0000 0.0808; neighbours 1 Ir at 2.53 Å, 2 Nb at 2.65 Å
Se ×4 at 0.0680 0.5000 0.8880; neighbours 3 Nb at 2.52–2.62 Å
Se ×4 at 0.7331 0.5000 0.1619; neighbours 1 Nb at 2.45 Å, 2 Ir at 2.51 Å
Se ×4 at 0.1654 0.0000 0.9843; neighbours 3 Nb at 2.57–2.60 Å
Se ×4 at 0.8357 0.0000 0.2764; neighbours 3 Nb at 2.63–2.70 Å
Se ×4 at 0.7660 0.0000 0.3348; neighbours 1 Ir at 2.49 Å, 2 Nb at 2.54 Å
Se ×4 at 0.7661 0.0000 0.0788; neighbours 3 Nb at 2.61–2.67 Å
Se ×4 at 0.9341 0.5000 0.6220; neighbours 3 Nb at 2.61–2.69 Å
Se ×4 at 0.9374 0.5000 0.3680; neighbours 2 Nb at 2.55 Å, 1 Ir at 2.56 Å
Se ×4 at 0.8676 0.5000 0.1864; neighbours 3 Nb at 2.53–2.62 Å
Se ×4 at 0.8672 0.5000 0.4257; neighbours 3 Nb at 2.61–2.75 Å
Se ×4 at 0.0283 0.0000 0.4616; neighbours 1 Nb at 2.47 Å, 2 Ir at 2.54 Å
Se ×4 at 0.0342 0.0000 0.7178; neighbours 3 Nb at 2.57–2.60 Å
Volume 1285.2 Å³ per formula unit, formation energy -0.854 eV/atom